Relaxed crystal structures (calculated, ±5 kJ/mol per atom)

Li4ZrO4
Space group Cmcm (No. 63), 36 atoms in the conventional cell
Cell: a = 8.144 Å, b = 7.264 Å, c = 6.391 Å
Li ×8 at 0.8435 0.5000 0.0000; neighbours 4 O at 1.93–1.96 Å
Li ×8 at 0.6421 0.7452 0.2500; neighbours 4 O at 1.95–2.10 Å
Zr ×4 at 0.5000 0.6519 0.7500; neighbours 4 O at 1.97 Å
O ×8 at 0.7109 0.4835 0.2500; neighbours 4 Li at 1.93–2.10 Å, 1 Zr at 1.98 Å
O ×8 at 0.5000 0.2046 0.5108; neighbours 4 Li at 1.95 Å, 1 Zr at 1.97 Å
Volume 94.5 Å³ per formula unit, formation energy -2298 kJ/mol

YMn2Si2
Space group I4/mmm (No. 139), 10 atoms in the conventional cell
Cell: a = 3.893 Å, c = 10.405 Å
Y ×2 at 0.0000 0.0000 0.0000; neighbours 8 Si at 3.01 Å, 8 Mn at 3.25 Å, 4 Y at 3.89 Å
Mn ×4 at 0.5000 0.0000 0.7500; neighbours 4 Si at 2.39 Å, 4 Mn at 2.75 Å, 4 Y at 3.25 Å
Si ×4 at 0.0000 0.0000 0.6171; neighbours 4 Mn at 2.39 Å, 1 Si at 2.44 Å, 4 Y at 3.01 Å
Volume 78.9 Å³ per formula unit, formation energy -324 kJ/mol

---

Relaxed crystal structures (±0.05 eV per atom)

Ba2MgNi2O6
Space group Cm (No. 8), 22 atoms in the conventional cell
Cell: a = 9.808 Å, b = 5.585 Å, c = 5.705 Å, β = 114.74 °
Ba ×2 at 0.8901 0.5000 0.1595; neighbours 9 O at 2.66–2.94 Å
Ba ×2 at 0.6355 0.0000 0.8353; neighbours 9 O at 2.54–2.87 Å
Mg ×2 at 0.7140 0.5000 0.5420; neighbours 5 O at 1.99–2.11 Å
Ni ×2 at 0.8926 0.0000 0.5203; neighbours 4 O at 1.85–2.01 Å
Ni ×2 at 0.5118 0.5000 0.0104; neighbours 6 O at 1.85–2.02 Å
O ×4 at 0.8723 0.2395 0.7572; neighbours 2 Ni at 1.97–2.02 Å, 1 Mg at 2.11 Å, 3 Ba at 2.66–2.87 Å
O ×4 at 0.6406 0.7261 0.2343; neighbours 1 Ni at 1.86 Å, 1 Mg at 2.03 Å, 3 Ba at 2.73–2.94 Å
O ×2 at 0.8979 0.0000 0.2001; neighbours 2 Ni at 1.85 Å, 3 Ba at 2.54–2.80 Å
O ×2 at 0.6093 0.5000 0.7751; neighbours 2 Ni at 1.95–2.01 Å, 1 Mg at 1.99 Å, 3 Ba at 2.71–2.81 Å
Volume 141.9 Å³ per formula unit, formation energy -22.54 eV per formula unit

---

LiGa3
Space group I4/mmm (No. 139), 8 atoms in the conventional cell
Cell: a = 3.980 Å, c = 8.205 Å
Li ×2 at 0.5000 0.5000 0.5000; neighbours 12 Ga at 2.81–2.86 Å
Ga ×4 at 0.5000 0.0000 0.7500; neighbours 8 Ga at 2.81–2.86 Å, 4 Li at 2.86 Å
Ga ×2 at 0.0000 0.0000 0.5000; neighbours 4 Li at 2.81 Å, 8 Ga at 2.86 Å
Volume 65.0 Å³ per formula unit, formation energy -0.69 eV per formula unit
Same arrangement of atoms: Zn3Si, La3Dy, Cd3As, Na3In

---

MnMoTeO6
Space group P2_12_12 (No. 18), 18 atoms in the conventional cell
Cell: a = 5.107 Å, b = 5.277 Å, c = 8.916 Å
Mn ×2 at 0.0000 0.5000 0.0237; neighbours 6 O at 2.12–2.30 Å
Te ×2 at 0.5000 0.5000 0.7492; neighbours 4 O at 1.88–2.11 Å
Mo ×2 at 0.0000 0.0000 0.6886; neighbours 4 O at 1.71–1.87 Å
O ×4 at 0.2146 0.1759 0.1140; neighbours 1 Te at 1.88 Å, 2 Mn at 2.12–2.19 Å
O ×4 at 0.2527 0.1874 0.7912; neighbours 1 Mo at 1.87 Å, 1 Te at 2.11 Å, 1 Mn at 2.30 Å
O ×4 at 0.6584 0.7051 0.4283; neighbours 1 Mo at 1.71 Å
Volume 120.1 Å³ per formula unit, formation energy -16.07 eV per formula unit

---

Li7H5N4
Space group Pna2_1 (No. 33), 64 atoms in the conventional cell
Cell: a = 6.997 Å, b = 10.323 Å, c = 7.084 Å
Li ×4 at 0.5027 0.8953 0.5959; neighbours 4 N at 2.05–2.54 Å
Li ×4 at 0.5182 0.3702 0.6420; neighbours 4 N at 2.12–2.29 Å
Li ×4 at 0.5048 0.1182 0.6669; neighbours 4 N at 1.96–2.21 Å
Li ×4 at 0.2463 0.1347 0.8767; neighbours 4 N at 2.11–2.38 Å
Li ×4 at 0.2609 0.3598 0.8650; neighbours 4 N at 2.09–2.51 Å
Li ×4 at 0.3074 0.9100 0.8868; neighbours 3 N at 1.98–2.04 Å
Li ×4 at 0.2189 0.5877 0.8816; neighbours 3 N at 2.01–2.11 Å
H ×4 at 0.4965 0.7073 0.7899; neighbours 1 N at 1.02 Å
H ×4 at 0.4975 0.7071 0.5011; neighbours 1 N at 1.03 Å
H ×4 at 0.1360 0.0425 0.1216; neighbours 1 N at 1.03 Å
H ×4 at 0.3437 0.4460 0.1345; neighbours 1 N at 1.03 Å
H ×4 at 0.3666 0.2592 0.4633; neighbours 1 N at 1.02 Å
N ×4 at 0.4933 0.2322 0.4030; neighbours 2 H at 1.02 Å, 5 Li at 2.03–2.54 Å
N ×4 at 0.5035 0.2423 0.8761; neighbours 1 H at 1.03 Å, 7 Li at 1.96–2.12 Å
N ×4 at 0.2681 0.0104 0.6412; neighbours 1 H at 1.03 Å, 7 Li at 2.00–2.51 Å
N ×4 at 0.2412 0.4890 0.6363; neighbours 1 H at 1.03 Å, 7 Li at 1.98–2.38 Å
Volume 127.9 Å³ per formula unit, formation energy -8.75 eV per formula unit

---

Li2CaTa2O7
Space group Cmcm (No. 63), 48 atoms in the conventional cell
Cell: a = 17.997 Å, b = 5.501 Å, c = 5.514 Å
Li ×8 at 0.7370 0.5000 0.0000; neighbours 5 O at 1.95–2.20 Å
Ca ×4 at 0.0000 0.7506 0.7500; neighbours 11 O at 2.31–2.90 Å
Ta ×8 at 0.8872 0.2543 0.7500; neighbours 6 O at 1.86–2.08 Å
O ×4 at 0.0000 0.1707 0.7500; neighbours 2 Ta at 2.08 Å, 3 Ca at 2.31–2.79 Å
O ×8 at 0.7850 0.3035 0.7500; neighbours 1 Ta at 1.86 Å, 4 Li at 1.95–2.20 Å
O ×8 at 0.8805 0.0000 0.0000; neighbours 2 Ta at 1.97 Å, 1 Li at 2.12 Å, 2 Ca at 2.90 Å
O ×8 at 0.9158 0.5000 0.0000; neighbours 2 Ta at 2.00 Å, 2 Ca at 2.47 Å
Volume 136.5 Å³ per formula unit, formation energy -36.77 eV per formula unit

---

Cs2CuNdBr6
Space group Fm-3m (No. 225), 40 atoms in the conventional cell
Cell: a = 11.003 Å
Cs ×8 at 0.2500 0.2500 0.7500; neighbours 12 Br at 3.89 Å
Nd ×4 at 0.0000 0.0000 0.5000; neighbours 6 Br at 2.84 Å
Cu ×4 at 0.5000 0.5000 0.0000; neighbours 6 Br at 2.66 Å
Br ×24 at 0.2422 0.0000 0.0000; neighbours 1 Cu at 2.66 Å, 1 Nd at 2.84 Å, 4 Cs at 3.89 Å
Volume 333.0 Å³ per formula unit, formation energy -18.20 eV per formula unit
Same arrangement of atoms: Ba2VMoO6, Ba2LuSbO6, Rb2AlAuBr6, K2AgCeI6